Polymorphs of Y4W13Si2Sb2O28 (calculated, ±8 kcal/mol)

a) P1, 648.4 Å³ per formula unit, energy above the lowest 24.8 kcal/mol
   Y: 6 O at 2.24–2.49 Å, 1 Sb at 3.19–3.42 Å
   Si: 4 O at 1.58–1.67 Å
   Sb: 5 W at 2.63–3.66 Å, 2 Y at 3.19–3.42 Å
   W: 3 to 6 O at 1.87–2.79 Å, 1 to 3 W at 2.39–2.90 Å, 0 to 2 Sb at 2.63–3.66 Å
   O: 1 to 3 W at 1.87–2.79 Å, 0 to 3 Y at 2.24–2.49 Å, 0 to 1 Si at 1.58–1.67 Å
b) P1, 648.8 Å³ per formula unit, energy above the lowest 0.0 kcal/mol
   Y: 6 to 7 O at 2.16–2.73 Å, 1 Sb at 3.09–3.30 Å
   Si: 4 O at 1.58–1.67 Å
   Sb: 5 W at 2.63–3.73 Å, 2 Y at 3.09–3.30 Å
   W: 2 to 6 O at 1.86–2.85 Å, 1 to 3 W at 2.36–2.85 Å, 0 to 1 Sb at 2.63–3.73 Å
   O: 1 to 3 W at 1.86–2.85 Å, 0 to 3 Y at 2.16–2.73 Å, 0 to 1 Si at 1.58–1.67 Å